## Mixtures of solids and their lowest-energy products at 0 K (computed)

MnCl2 + PbCl2: no products of lower energy found

2 CuO + Zr ⟶ 2 Cu + ZrO2
Formation energies (eV): CuO -1.61; Zr 0.00; Cu 0.00; ZrO2 -11.40.
ΔE = 2×(0.00) + 1×(-11.40) − 2×(-1.61) − 1×(0.00) = -8.18 ± 0.1 eV

LaF3 + Co: no products of lower energy found

La2S3 + Np ⟶ 2 LaS + NpS
Formation energies (eV): La2S3 -12.452; Np 0.000; LaS -4.773; NpS -3.812.
ΔE = 2×(-4.773) + 1×(-3.812) − 1×(-12.452) − 1×(0.000) ≈ -0.91 ± 0.5 eV

CO2 + SrO ⟶ SrCO3
Formation energies (eV): CO2 -4.43; SrO -6.15; SrCO3 -12.82.
ΔE = 1×(-12.82) − 1×(-4.43) − 1×(-6.15) = -2.24 ± 0.08 eV

IrCl3 + 3 Cu ⟶ Ir + 3 CuCl
Formation energies (eV): IrCl3 -2.66; Cu 0.00; Ir 0.00; CuCl -1.41.
ΔE = 1×(0.00) + 3×(-1.41) − 1×(-2.66) − 3×(0.00) = -1.57 ± 0.14 eV

TiO2 + Ni: no products of lower energy found

2 CsF + Ba ⟶ 2 Cs + BaF2
Formation energies (eV): CsF -5.755; Ba 0.000; Cs 0.000; BaF2 -12.581.
ΔE = 2×(0.000) + 1×(-12.581) − 2×(-5.755) − 1×(0.000) ≈ -1.07 ± 0.1 eV

* * *

BeS + Ag: no products of lower energy found
SnF4 + WF6: no products of lower energy found
GeSe2 + 4 K ⟶ Ge + 2 K2Se   -6.71 ± 0.3 eV
4 HoBr3 + 6 Mg ⟶ 3 HoBr2 + 3 MgBr2 + Mg3Ho   -0.35 ± 0.4 eV
ScCl3 + Tc: no products of lower energy found
Dy2O3 + PuO2: no products of lower energy found

* * *

P3N5 + Zr3N4: no products of lower energy found

PbSe2 + Th ⟶ Pb + ThSe2
Formation energies (eV): PbSe2 -0.97; Th 0.00; Pb 0.00; ThSe2 -6.07.
ΔE = 1×(0.00) + 1×(-6.07) − 1×(-0.97) − 1×(0.00) = -5.10 ± 0.15 eV

* * *

CO2 + P2O5: no products of lower energy found
13 PtI4 + 13 GeI2 ⟶ 12 GeI4 + Pt3Ge + 10 PtI3   -6.24 ± 0.3 eV
RhF3 + NiF2: no products of lower energy found
YF3 + Mo: no products of lower energy found

* * *

US3 + CoS = CoS2 + US2   -10 ± 3 kcal/mol
SnSe + Eu = Sn + EuSe   -86 ± 3 kcal/mol
Er2O3 + Rh2O3 = 2 ErRhO3   -17 ± 4 kcal/mol
BiBr3 + LuBr3: no products of lower energy found

* * *

TmCl3 + LuCl3: no products of lower energy found

9 NiTe + 9 Mn -> 2 MnNi3 + 7 MnTe + Ni3Te2
Formation energies (eV): NiTe -0.570; Mn 0.000; MnNi3 -0.604; MnTe -1.183; Ni3Te2 -1.331.
ΔE = 2×(-0.604) + 7×(-1.183) + 1×(-1.331) − 9×(-0.570) − 9×(0.000) ≈ -5.69 ± 1 eV